## Crystal structures (computed, machine-learned potential, ±5 kJ/mol per atom)

### CsLuNb6Br18
Space group P-31c (No. 163), 52 atoms in the conventional cell
Cell: a = 9.614 Å, c = 18.005 Å
Cs ×2 at 0.3333 0.6667 0.7500
Lu ×2 at 0.6667 0.3333 0.7500
Nb ×12 at 0.8458 0.0384 0.5664
Br ×12 at 0.6308 0.0825 0.6621
Br ×12 at 0.0454 0.2357 0.6623
Br ×12 at 0.2802 0.4248 0.5011
Volume 720.7 Å³ per formula unit, formation energy -3276 kJ/mol
Same arrangement of atoms: CsTbNb6Br18, CsLaNb6Br18, CsCaTa6Cl18, CsHoNb6Br18

### WF5
Space group C2/c (No. 15), 24 atoms in the conventional cell
Cell: a = 9.635 Å, b = 4.869 Å, c = 7.547 Å, β = 113.86 °
W ×4 at 0.5000 0.5000 0.0000
F ×4 at 0.0000 0.1428 0.2500
F ×8 at 0.8131 0.8509 0.3667
F ×8 at 0.9062 0.6840 0.0425
Volume 80.9 Å³ per formula unit, formation energy -1434 kJ/mol

### Ca2MgHg
Space group Imm2 (No. 44), 8 atoms in the conventional cell
Cell: a = 3.728 Å, b = 5.477 Å, c = 11.277 Å
Ca ×2 at 0.0000 0.5000 0.3663
Ca ×2 at 0.5000 0.5000 0.6604
Mg ×2 at 0.0000 0.0000 0.5829
Hg ×2 at 0.5000 0.0000 0.3903
Volume 115.1 Å³ per formula unit, formation energy -108 kJ/mol

### CH2O
Space group I4_1/a (No. 88), 64 atoms in the conventional cell, origin choice 2
Cell: a = 10.427 Å, c = 4.674 Å
H ×16 at 0.1978 0.3810 0.1421
H ×16 at 0.5517 0.8591 0.8435
C ×16 at 0.6440 0.9077 0.8336
O ×16 at 0.2082 0.3712 0.5829
Volume 31.8 Å³ per formula unit, formation energy -202 kJ/mol